# Relaxed crystal structures (computed, machine-learned potential, ±5 kJ/mol per atom)

### Nd2AgZn
Space group Fm-3m (No. 225), 16 atoms in the conventional cell
Cell: a = 7.346 Å
Nd ×8 at 0.2500 0.2500 0.2500
Zn ×4 at 0.5000 0.0000 0.5000
Ag ×4 at 0.5000 0.5000 0.5000
Volume 99.1 Å³ per formula unit, formation energy -104 kJ/mol
Same arrangement of atoms: Lu2CdHg, LiSr2Rh, MgYb2In, ReIn2B

### ZnSb2O5
Space group P1 (No. 1), 16 atoms in the conventional cell
Cell: a = 3.862 Å, b = 5.375 Å, c = 11.329 Å, α = 95.20 °, β = 96.67 °, γ = 109.74 °
Zn ×1 at 0.1309 0.4238 0.2302
Zn ×1 at 0.8702 0.5787 0.7693
Sb ×1 at 0.8331 0.7123 0.4428
Sb ×1 at 0.1658 0.2848 0.5578
Sb ×1 at 0.1843 0.2240 0.9173
Sb ×1 at 0.8166 0.7784 0.0823
O ×1 at 0.3254 0.5142 0.7055
O ×1 at 0.6744 0.4852 0.2944
O ×1 at 0.7307 0.2130 0.8197
O ×1 at 0.2700 0.7891 0.1800
O ×1 at 0.2951 0.6192 0.4618
O ×1 at 0.7037 0.3779 0.5384
O ×1 at 0.0037 0.0693 0.3967
O ×1 at 0.9953 0.9278 0.6041
O ×1 at 0.9532 0.1683 0.0834
O ×1 at 0.0476 0.8339 0.9162
Volume 108.9 Å³ per formula unit, formation energy -1123 kJ/mol

---

# Relaxed crystal structures (±0.05 eV per atom)

### Cs2KTaF6
Space group Immm (No. 71), 20 atoms in the conventional cell
Cell: a = 6.305 Å, b = 6.722 Å, c = 9.150 Å
Cs ×4 at 0.0000 0.0000 0.2515
K ×2 at 0.5000 0.0000 0.0000
Ta ×2 at 0.0000 0.5000 0.0000
F ×8 at 0.2085 0.2592 0.0000
F ×4 at 0.5000 0.0000 0.7241
Volume 193.9 Å³ per formula unit, formation energy −29.47 eV per formula unit

---

### ZrNbP
Space group Pnma (No. 62), 12 atoms in the conventional cell
Cell: a = 6.847 Å, b = 3.549 Å, c = 8.290 Å
Zr ×4 at 0.0344 0.7500 0.3313
Nb ×4 at 0.6392 0.7500 0.5596
P ×4 at 0.2382 0.2500 0.1431
Volume 50.4 Å³ per formula unit, formation energy −3.62 eV per formula unit

---

### Al2H18SO15
Space group P2_1/c (No. 14), 144 atoms in the conventional cell
Cell: a = 7.415 Å, b = 15.725 Å, c = 11.638 Å, β = 110.80 °
Al ×4 at 0.6559 0.9531 0.4763
Al ×4 at 0.0743 0.9657 0.6282
H ×4 at 0.8606 0.0969 0.5545
H ×4 at 0.6451 0.9355 0.2633
H ×4 at 0.8606 0.8416 0.6209
H ×4 at 0.3977 0.0442 0.3190
H ×4 at 0.3923 0.8317 0.4123
H ×4 at 0.5950 0.7986 0.4111
H ×4 at 0.2166 0.8149 0.6756
H ×4 at 0.3374 0.8780 0.7850
H ×4 at 0.9413 0.9641 0.8055
H ×4 at 0.1008 0.0359 0.8386
H ×4 at 0.7854 0.7633 0.7649
H ×4 at 0.8112 0.7035 0.6624
H ×4 at 0.2763 0.6718 0.6255
H ×4 at 0.0559 0.6859 0.5915
H ×4 at 0.0715 0.7819 0.3304
H ×4 at 0.1701 0.7663 0.4719
H ×4 at 0.4572 0.9081 0.0573
H ×4 at 0.3634 0.9625 0.1331
S ×4 at 0.6995 0.8743 0.9300
O ×4 at 0.7130 0.7881 0.8856
O ×4 at 0.5008 0.8915 0.9235
O ×4 at 0.7527 0.9374 0.8535
O ×4 at 0.8315 0.8816 0.0595
O ×4 at 0.8717 0.0399 0.5236
O ×4 at 0.7390 0.9533 0.3417
O ×4 at 0.8694 0.8936 0.5781
O ×4 at 0.4444 0.0230 0.4018
O ×4 at 0.5245 0.8487 0.4223
O ×4 at 0.2449 0.8746 0.7000
O ×4 at 0.0390 0.9911 0.7791
O ×4 at 0.8613 0.7534 0.7126
O ×4 at 0.1766 0.7162 0.6074
O ×4 at 0.1747 0.8022 0.4042
O ×4 at 0.4336 0.9098 0.1348
Volume 317.1 Å³ per formula unit, formation energy −54.80 eV per formula unit